# Lowest-energy products of mixtures of solids, 0 K (calculated, machine-learned potential)

YCl3 + Ti: no products of lower energy found

AuCl3 + Ir ⟶ Au + IrCl3
Formation energies (kcal/mol): AuCl3 -28.85; Ir 0.00; Au 0.00; IrCl3 -61.39.
ΔE = 1×(0.00) + 1×(-61.39) − 1×(-28.85) − 1×(0.00) ≈ -33 ± 2 kcal/mol

Cs2O + SrO: no products of lower energy found


TbF3 + Ta: no products of lower energy found
2 TaCl5 + 5 Ca ⟶ 2 Ta + 5 CaCl2   -2258 ± 30 kJ/mol
IrS2 + H2S: no products of lower energy found
MgTe + Nd2Te3: no products of lower energy found
5 PdCl2 + 2 Ta ⟶ 5 Pd + 2 TaCl5   -844 ± 30 kJ/mol
Er2O3 + Pb: no products of lower energy found


SrSe + Rh: no products of lower energy found
NbBr5 + HfBr4: no products of lower energy found
Lu2Se3 + K2Se: no products of lower energy found
SnCl4 + ReCl4: no products of lower energy found
GaF3 + ThF4: no products of lower energy found
CuO + IrO2: no products of lower energy found
Hg2Br2 + 2 K = 2 Hg + 2 KBr   -139 ± 3 kcal/mol
EuCl2 + PbCl2: no products of lower energy found
Y2O3 + Tl: no products of lower energy found
HgI2 + BaI2: no products of lower energy found